## Relaxed crystal structures (computed, machine-learned potential, ±1.5 kcal/mol per atom)

### Al2P2NO11
Space group P2_1/c (No. 14), 64 atoms in the conventional cell
Cell: a = 9.738 Å, b = 9.952 Å, c = 11.089 Å, β = 122.82 °
Al ×4 at 0.7600 0.7891 0.1161; neighbours 5 O at 1.75–2.08 Å
Al ×4 at 0.5516 0.0339 0.1395; neighbours 5 O at 1.77–1.91 Å
P ×4 at 0.3869 0.2663 0.2015; neighbours 4 O at 1.51–1.54 Å
P ×4 at 0.9179 0.0570 0.2392; neighbours 3 O at 1.45–1.49 Å
N ×4 at 0.8860 0.1972 0.9573; neighbours 1 O at 1.15 Å
O ×4 at 0.7708 0.1005 0.2350; neighbours 1 P at 1.47 Å, 1 Al at 1.91 Å
O ×4 at 0.9335 0.9132 0.2122; neighbours 1 P at 1.49 Å, 1 Al at 1.89 Å
O ×4 at 0.5181 0.1657 0.2324; neighbours 1 P at 1.51 Å, 1 Al at 1.80 Å
O ×4 at 0.6092 0.9199 0.0377; neighbours 3 Al at 1.79–1.89 Å
O ×4 at 0.6731 0.4519 0.0389; neighbours 1 O at 1.21 Å
O ×4 at 0.8383 0.1015 0.9809; neighbours 1 N at 1.15 Å
O ×4 at 0.0527 0.1489 0.2851; neighbours 1 P at 1.45 Å, 1 Al at 2.08 Å
O ×4 at 0.2912 0.2210 0.2676; neighbours 1 P at 1.53 Å, 1 Al at 1.75 Å
O ×4 at 0.2632 0.2790 0.0390; neighbours 1 P at 1.54 Å, 1 Al at 1.75 Å
O ×4 at 0.4640 0.4031 0.2609; neighbours 1 P at 1.52 Å, 1 Al at 1.77 Å
O ×4 at 0.6371 0.1545 0.5665; neighbours 1 O at 1.21 Å
Volume 225.8 Å³ per formula unit, formation energy -746 kcal/mol

---

### Th2N3
Space group P-3m1 (No. 164), 5 atoms in the conventional cell
Cell: a = 3.916 Å, c = 6.035 Å
Th ×2 at 0.3333 0.6667 0.2515; neighbours 7 N at 2.35–2.71 Å
N ×1 at 0.0000 0.0000 0.5000; neighbours 6 Th at 2.71 Å
N ×2 at 0.3333 0.6667 0.8546; neighbours 4 Th at 2.35–2.40 Å
Volume 80.1 Å³ per formula unit, formation energy -161 kcal/mol

---

### MgMo6O16
Space group P1 (No. 1), 23 atoms in the conventional cell
Cell: a = 5.867 Å, b = 6.025 Å, c = 9.235 Å, α = 89.58 °, β = 89.64 °, γ = 61.15 °
Mg ×1 at 0.3227 0.3412 0.4693; neighbours 6 O at 2.02–2.23 Å
Mo ×1 at 0.1211 0.6479 0.7857; neighbours 6 O at 1.73–2.57 Å
Mo ×1 at 0.3268 0.8859 0.2538; neighbours 6 O at 1.75–2.24 Å
Mo ×1 at 0.1766 0.1317 0.7505; neighbours 6 O at 1.91–2.24 Å, 1 Mo at 2.64 Å
Mo ×1 at 0.8659 0.7903 0.2498; neighbours 6 O at 1.74–2.16 Å
Mo ×1 at 0.7760 0.3444 0.2447; neighbours 6 O at 1.73–2.21 Å
Mo ×1 at 0.6957 0.2052 0.7328; neighbours 6 O at 1.72–2.31 Å, 1 Mo at 2.64 Å
O ×1 at 0.3083 0.8104 0.8467; neighbours 2 Mo at 1.88–1.92 Å
O ×1 at 0.1809 0.6798 0.3587; neighbours 2 Mo at 1.92–2.05 Å, 1 Mg at 2.06 Å
O ×1 at 0.1304 0.1964 0.3566; neighbours 2 Mo at 1.91–2.10 Å, 1 Mg at 2.02 Å
O ×1 at 0.8254 0.8402 0.8685; neighbours 2 Mo at 1.73–2.31 Å
O ×1 at 0.8740 0.2962 0.8746; neighbours 2 Mo at 1.92 Å
O ×1 at 0.6611 0.1458 0.3532; neighbours 2 Mo at 1.91–2.12 Å, 1 Mg at 2.05 Å
O ×1 at 0.9642 0.5381 0.1310; neighbours 2 Mo at 1.74–2.21 Å
O ×1 at 0.4747 0.0657 0.6368; neighbours 2 Mo at 1.91–2.06 Å, 1 Mg at 2.12 Å
O ×1 at 0.5286 0.4668 0.6231; neighbours 2 Mo at 1.72–2.57 Å, 1 Mg at 2.23 Å
O ×1 at 0.5132 0.5194 0.1333; neighbours 2 Mo at 1.73–2.24 Å
O ×1 at 0.0222 0.9486 0.6402; neighbours 3 Mo at 1.98–2.09 Å
O ×1 at 0.9893 0.0108 0.1486; neighbours 3 Mo at 1.99–2.02 Å
O ×1 at 0.3557 0.3336 0.8666; neighbours 3 Mo at 1.88–2.24 Å
O ×1 at 0.5045 0.9633 0.1305; neighbours 2 Mo at 1.75–2.16 Å
O ×1 at 0.0462 0.4930 0.6357; neighbours 2 Mo at 1.84–2.19 Å, 1 Mg at 2.09 Å
O ×1 at 0.6595 0.6683 0.3678; neighbours 3 Mo at 2.01–2.07 Å
Volume 285.9 Å³ per formula unit, formation energy -981 kcal/mol

---

### TaPb2As
Space group Imm2 (No. 44), 8 atoms in the conventional cell
Cell: a = 3.390 Å, b = 8.813 Å, c = 6.147 Å
Ta ×2 at 0.5000 0.5000 0.2003; neighbours 2 As at 2.52 Å, 6 Pb at 2.99–3.02 Å, 2 Ta at 3.39 Å
As ×2 at 0.0000 0.5000 0.5033; neighbours 2 Ta at 2.52 Å, 6 Pb at 2.95–3.28 Å
Pb ×4 at 0.0000 0.6901 0.8975; neighbours 3 As at 2.95–3.28 Å, 3 Ta at 2.99–3.02 Å, 3 Pb at 3.35–3.39 Å
Volume 91.8 Å³ per formula unit, formation energy 5 kcal/mol

---

### CsNaTiO3
Space group Cmcm (No. 63), 24 atoms in the conventional cell
Cell: a = 5.983 Å, b = 11.111 Å, c = 5.614 Å
Cs ×4 at 0.0000 0.2684 0.2500; neighbours 12 O at 2.89–3.53 Å
Na ×4 at 0.0000 0.4268 0.7500; neighbours 5 O at 2.37–2.46 Å
Ti ×4 at 0.0000 0.0485 0.7500; neighbours 5 O at 1.75–1.97 Å
O ×4 at 0.0000 0.2056 0.7500; neighbours 1 Ti at 1.75 Å, 1 Na at 2.46 Å, 4 Cs at 2.89–3.01 Å
O ×8 at 0.2123 0.0000 0.5000; neighbours 2 Ti at 1.97 Å, 2 Na at 2.37 Å, 4 Cs at 3.40–3.53 Å
Volume 93.3 Å³ per formula unit, formation energy -369 kcal/mol

---

### Zn4Ta2O9
Space group P-1 (No. 2), 60 atoms in the conventional cell
Cell: a = 8.721 Å, b = 8.774 Å, c = 10.349 Å, α = 86.99 °, β = 87.21 °, γ = 61.32 °
Ta ×1 at 0.0000 0.0000 0.0000; neighbours 6 O at 1.93–2.01 Å
Ta ×2 at 0.6935 0.9985 0.7583; neighbours 6 O at 1.89–2.11 Å
Ta ×1 at 0.0000 0.0000 0.5000; neighbours 6 O at 1.97–2.00 Å
Ta ×2 at 0.6666 0.6481 0.6985; neighbours 6 O at 1.88–2.21 Å
Ta ×2 at 0.6746 0.6465 0.2022; neighbours 6 O at 1.90–2.14 Å
Zn ×2 at 0.6605 0.9350 0.4305; neighbours 4 O at 1.90–2.06 Å
Zn ×2 at 0.9936 0.7390 0.2703; neighbours 4 O at 1.94–2.07 Å
Zn ×2 at 0.9595 0.6562 0.9327; neighbours 4 O at 1.92–1.99 Å
Zn ×2 at 0.4310 0.8925 0.9523; neighbours 4 O at 1.91–2.10 Å
Zn ×2 at 0.2200 0.8016 0.7577; neighbours 5 O at 1.97–2.19 Å
Zn ×2 at 0.8917 0.4462 0.4416; neighbours 4 O at 1.93–2.06 Å
Zn ×2 at 0.3604 0.6746 0.4616; neighbours 5 O at 1.96–2.23 Å
Zn ×2 at 0.3281 0.5961 0.0454; neighbours 4 O at 1.91–2.00 Å
O ×2 at 0.9040 0.9437 0.6640; neighbours 2 Ta at 1.89–2.00 Å
O ×2 at 0.9115 0.9492 0.1620; neighbours 1 Ta at 1.93 Å, 2 Zn at 1.94–2.12 Å
O ×2 at 0.5904 0.9134 0.6205; neighbours 2 Zn at 2.02–2.06 Å, 2 Ta at 2.07–2.21 Å
O ×2 at 0.7556 0.7665 0.8289; neighbours 1 Zn at 1.92 Å, 2 Ta at 1.95–2.13 Å
O ×2 at 0.5377 0.9078 0.1254; neighbours 2 Zn at 2.02–2.10 Å, 2 Ta at 2.11–2.14 Å
O ×2 at 0.7776 0.7319 0.3312; neighbours 2 Zn at 1.90–1.98 Å, 1 Ta at 2.00 Å
O ×2 at 0.2242 0.9516 0.0823; neighbours 2 Ta at 1.98–2.01 Å, 1 Zn at 2.07 Å
O ×2 at 0.2300 0.9140 0.5774; neighbours 3 Zn at 1.97–2.23 Å, 1 Ta at 1.97 Å
O ×2 at 0.8756 0.5930 0.0952; neighbours 1 Ta at 1.90 Å, 2 Zn at 1.96–1.99 Å
O ×2 at 0.8755 0.5879 0.5958; neighbours 1 Ta at 1.92 Å, 2 Zn at 1.93–2.03 Å
O ×2 at 0.4542 0.7519 0.8097; neighbours 2 Zn at 1.91–1.97 Å, 1 Ta at 1.97 Å
O ×2 at 0.4415 0.7665 0.3121; neighbours 2 Ta at 1.94–2.09 Å, 1 Zn at 1.96 Å
O ×2 at 0.5672 0.5790 0.5716; neighbours 1 Ta at 1.88 Å, 2 Zn at 1.98–2.04 Å
O ×2 at 0.5475 0.6021 0.0731; neighbours 1 Ta at 1.94 Å, 2 Zn at 1.97–2.00 Å
O ×2 at 0.1169 0.7542 0.9443; neighbours 3 Zn at 1.95–2.19 Å, 1 Ta at 2.00 Å
O ×2 at 0.7806 0.4376 0.7986; neighbours 1 Ta at 1.90 Å, 2 Zn at 1.91–1.96 Å
O ×2 at 0.0916 0.7593 0.4429; neighbours 1 Ta at 1.98 Å, 3 Zn at 2.06–2.11 Å
O ×2 at 0.7588 0.4293 0.2976; neighbours 1 Ta at 1.92 Å, 2 Zn at 1.99–2.05 Å
Volume 173.4 Å³ per formula unit, formation energy -830 kcal/mol

---

### SiS2
Space group Ibam (No. 72), 12 atoms in the conventional cell
Cell: a = 5.528 Å, b = 9.487 Å, c = 5.530 Å
Si ×4 at 0.5000 0.0000 0.2500; neighbours 4 S at 2.13 Å
S ×8 at 0.7901 0.6186 0.5000; neighbours 2 Si at 2.13 Å
Volume 72.5 Å³ per formula unit, formation energy -54 kcal/mol

---

### La6S3O2F8
Space group Pm (No. 6), 38 atoms in the conventional cell
Cell: a = 13.708 Å, b = 3.937 Å, c = 13.799 Å, β = 119.76 °
La ×1 at 0.7178 0.5000 0.7720; neighbours 7 F at 2.39–2.49 Å, 2 S at 3.01 Å
La ×1 at 0.2257 0.5000 0.9452; neighbours 7 F at 2.41–2.52 Å, 2 S at 3.00 Å
La ×1 at 0.0507 0.5000 0.2878; neighbours 1 O at 2.36 Å, 6 F at 2.48–2.54 Å, 2 S at 3.03 Å
La ×1 at 0.2910 0.0000 0.2393; neighbours 1 O at 2.39 Å, 6 F at 2.44–2.57 Å, 2 S at 3.04 Å
La ×1 at 0.7617 0.0000 0.0528; neighbours 1 O at 2.40 Å, 6 F at 2.48–2.50 Å, 2 S at 2.99 Å
La ×1 at 0.9450 0.0000 0.7073; neighbours 1 O at 2.33 Å, 6 F at 2.48–2.56 Å, 2 S at 3.00 Å
La ×1 at 0.4727 0.5000 0.8614; neighbours 3 F at 2.40–2.55 Å, 2 O at 2.45 Å, 4 S at 3.08–3.16 Å
La ×1 at 0.1310 0.5000 0.6047; neighbours 3 O at 2.42 Å, 2 F at 2.46–2.57 Å, 4 S at 3.11–3.26 Å
La ×1 at 0.3864 0.5000 0.5245; neighbours 3 F at 2.42–2.54 Å, 2 O at 2.48 Å, 4 S at 3.07–3.12 Å
La ×1 at 0.5363 0.0000 0.1395; neighbours 4 F at 2.37–2.59 Å, 1 O at 2.41 Å, 4 S at 2.97–3.12 Å
La ×1 at 0.8726 0.0000 0.3967; neighbours 3 O at 2.40 Å, 2 F at 2.45–2.53 Å, 4 S at 3.14–3.24 Å
La ×1 at 0.6074 0.0000 0.4645; neighbours 4 F at 2.37–2.58 Å, 1 O at 2.40 Å, 4 S at 3.03–3.07 Å
S ×1 at 0.8016 0.5000 0.5284; neighbours 6 La at 3.00–3.14 Å
S ×1 at 0.4760 0.5000 0.2776; neighbours 6 La at 3.03–3.12 Å
S ×1 at 0.7178 0.5000 0.1903; neighbours 6 La at 2.97–3.24 Å
S ×1 at 0.1939 0.0000 0.4704; neighbours 6 La at 3.03–3.11 Å
S ×1 at 0.5316 0.0000 0.7186; neighbours 6 La at 3.01–3.16 Å
S ×1 at 0.2813 0.0000 0.8158; neighbours 6 La at 3.00–3.26 Å
O ×1 at 0.9800 0.5000 0.4127; neighbours 4 La at 2.36–2.42 Å
O ×1 at 0.4196 0.0000 0.4357; neighbours 4 La at 2.39–2.48 Å
O ×1 at 0.5617 0.0000 0.9788; neighbours 4 La at 2.40–2.45 Å
O ×1 at 0.0203 0.0000 0.5887; neighbours 4 La at 2.33–2.43 Å
F ×1 at 0.9027 0.5000 0.7958; neighbours 3 La at 2.39–2.53 Å
F ×1 at 0.2072 0.5000 0.1100; neighbours 3 La at 2.41–2.52 Å
F ×1 at 0.8890 0.5000 0.0952; neighbours 3 La at 2.48–2.50 Å
F ×1 at 0.0983 0.0000 0.2052; neighbours 3 La at 2.44–2.52 Å
F ×1 at 0.7983 0.0000 0.8937; neighbours 3 La at 2.46–2.48 Å
F ×1 at 0.1032 0.0000 0.9044; neighbours 3 La at 2.46–2.50 Å
F ×1 at 0.6799 0.5000 0.9266; neighbours 4 La at 2.43–2.52 Å
F ×1 at 0.0702 0.5000 0.7536; neighbours 4 La at 2.44–2.57 Å
F ×1 at 0.2495 0.5000 0.3198; neighbours 4 La at 2.46–2.54 Å
F ×1 at 0.3231 0.0000 0.0710; neighbours 4 La at 2.52–2.59 Å
F ×1 at 0.9260 0.0000 0.2455; neighbours 4 La at 2.48–2.53 Å
F ×1 at 0.7450 0.0000 0.6770; neighbours 4 La at 2.49–2.58 Å
F ×1 at 0.3332 0.5000 0.6673; neighbours 3 La at 2.40–2.46 Å
F ×1 at 0.6706 0.0000 0.3330; neighbours 3 La at 2.37–2.45 Å
F ×1 at 0.5886 0.5000 0.5660; neighbours 4 La at 2.49–2.54 Å
F ×1 at 0.4331 0.5000 0.0235; neighbours 4 La at 2.49–2.55 Å
Volume 323.2 Å³ per formula unit, formation energy -1698 kcal/mol